# Crystal structure (calculated, ±1.2 kcal/mol per atom)

MgH8P2O10
Space group P2_1/c (No. 14), 42 atoms in the conventional cell
Cell: a = 5.268 Å, b = 9.853 Å, c = 8.564 Å, β = 123.10 °
Mg ×2 at 0.5000 0.0000 0.5000; neighbours 6 O at 2.06–2.10 Å
P ×4 at 0.5999 0.7869 0.8406; neighbours 4 O at 1.50–1.58 Å
H ×4 at 0.9119 0.9239 0.3409; neighbours 1 O at 0.99 Å
H ×4 at 0.9246 0.0446 0.2330; neighbours 1 O at 0.98 Å
H ×4 at 0.9629 0.8845 0.0992; neighbours 1 O at 0.98 Å
H ×4 at 0.3843 0.7863 0.9928; neighbours 1 O at 0.99 Å
O ×4 at 0.0390 0.9635 0.3007; neighbours 2 H at 0.98 Å, 1 Mg at 2.10 Å
O ×4 at 0.4946 0.8368 0.6486; neighbours 1 P at 1.50 Å, 1 Mg at 2.06 Å
O ×4 at 0.6230 0.6350 0.8633; neighbours 1 P at 1.51 Å, 1 Mg at 2.09 Å
O ×4 at 0.9160 0.8544 0.9766; neighbours 1 H at 0.98 Å, 1 P at 1.57 Å
O ×4 at 0.3748 0.8419 0.8931; neighbours 1 H at 0.99 Å, 1 P at 1.58 Å
Volume 186.2 Å³ per formula unit, formation energy -888 kcal/mol